## Relaxed crystal structures (calculated, ±5 kJ/mol per atom)

### CeB2O4F
Space group Pbca (No. 61), 64 atoms in the conventional cell
Cell: a = 7.207 Å, b = 8.158 Å, c = 12.538 Å
Ce ×8 at 0.7480 0.6118 0.4775; neighbours 3 F at 2.35–2.60 Å, 7 O at 2.40–3.00 Å
B ×8 at 0.8472 0.6599 0.1727; neighbours 3 O at 1.33–1.40 Å
B ×8 at 0.7607 0.9099 0.2723; neighbours 3 O at 1.32–1.39 Å
O ×8 at 0.9282 0.6010 0.0853; neighbours 1 B at 1.33 Å, 3 Ce at 2.44–3.00 Å
O ×8 at 0.8106 0.8285 0.1788; neighbours 2 B at 1.39 Å, 1 Ce at 2.61 Å
O ×8 at 0.7958 0.5713 0.2612; neighbours 2 B at 1.38 Å, 1 Ce at 2.75 Å
O ×8 at 0.7722 0.8553 0.3712; neighbours 1 B at 1.32 Å, 2 Ce at 2.40–2.49 Å
F ×8 at 0.5694 0.6344 0.0495; neighbours 3 Ce at 2.35–2.60 Å
Volume 92.1 Å³ per formula unit, formation energy -2542 kJ/mol

---

### SmCoSi2
Space group Cmcm (No. 63), 16 atoms in the conventional cell
Cell: a = 4.083 Å, b = 16.324 Å, c = 3.986 Å
Sm ×4 at 0.5000 0.3919 0.7500; neighbours 10 Si at 3.05–3.19 Å, 5 Co at 3.08–3.46 Å, 6 Sm at 3.99–4.08 Å
Co ×4 at 0.0000 0.3203 0.2500; neighbours 5 Si at 2.24–2.34 Å, 5 Sm at 3.08–3.46 Å
Si ×4 at 0.0000 0.2496 0.7500; neighbours 4 Co at 2.30–2.34 Å, 4 Sm at 3.05–3.09 Å
Si ×4 at 0.0000 0.4575 0.2500; neighbours 1 Co at 2.24 Å, 2 Si at 2.43 Å, 6 Sm at 3.05–3.19 Å
Volume 66.4 Å³ per formula unit, formation energy -298 kJ/mol

---

### ZnSi7N10
Space group Pc (No. 7), 36 atoms in the conventional cell
Cell: a = 6.626 Å, b = 6.833 Å, c = 9.615 Å, β = 104.36 °
Zn ×2 at 0.0035 0.4264 0.7042; neighbours 4 N at 2.07–2.35 Å
Si ×2 at 0.5443 0.4827 0.8231; neighbours 4 N at 1.70–1.84 Å, 1 Si at 2.56 Å
Si ×2 at 0.3474 0.5208 0.0195; neighbours 4 N at 1.69–1.78 Å, 1 Si at 2.56 Å
Si ×2 at 0.1077 0.8997 0.0727; neighbours 4 N at 1.72–1.74 Å
Si ×2 at 0.6602 0.8626 0.9914; neighbours 4 N at 1.69–1.73 Å
Si ×2 at 0.8443 0.1155 0.8069; neighbours 4 N at 1.71–1.77 Å
Si ×2 at 0.2986 0.1190 0.8813; neighbours 4 N at 1.70–1.73 Å
Si ×2 at 0.4838 0.8672 0.6850; neighbours 4 N at 1.70–1.72 Å
N ×2 at 0.7553 0.3505 0.8083; neighbours 2 Si at 1.70 Å, 1 Zn at 2.19 Å
N ×2 at 0.5526 0.6365 0.9690; neighbours 3 Si at 1.69–1.74 Å
N ×2 at 0.3126 0.3707 0.8634; neighbours 3 Si at 1.73–1.84 Å, 1 Zn at 2.26 Å
N ×2 at 0.1464 0.6555 0.0448; neighbours 2 Si at 1.69–1.72 Å, 1 Zn at 2.07 Å
N ×2 at 0.2889 0.0082 0.7211; neighbours 3 Si at 1.70–1.74 Å
N ×2 at 0.4450 0.6206 0.6702; neighbours 3 Si at 1.70–1.73 Å
N ×2 at 0.8807 0.8893 0.1307; neighbours 3 Si at 1.73–1.77 Å, 1 Zn at 2.35 Å
N ×2 at 0.0756 0.0681 0.9335; neighbours 3 Si at 1.71–1.74 Å
N ×2 at 0.6976 0.9157 0.8237; neighbours 3 Si at 1.71–1.73 Å
N ×2 at 0.4978 0.0433 0.0205; neighbours 3 Si at 1.71 Å
Volume 210.9 Å³ per formula unit, formation energy -1726 kJ/mol

---

### Bi14Te13S8
Space group R-3 (No. 148), 105 atoms in the conventional cell
Cell: a = 11.147 Å, c = 29.682 Å
Bi ×6 at 0.0000 0.0000 0.3931; neighbours 3 S at 3.00 Å, 3 Te at 3.04 Å
Bi ×18 at 0.4188 0.1373 0.3962; neighbours 4 Te at 3.01–3.14 Å, 2 S at 3.04–3.06 Å
Bi ×18 at 0.2908 0.4378 0.3914; neighbours 4 S at 2.74–2.99 Å, 2 Te at 3.04–3.08 Å
Te ×18 at 0.2426 0.1802 0.5452; neighbours 3 Bi at 3.02–3.04 Å
Te ×18 at 0.9056 0.5215 0.4542; neighbours 3 Bi at 3.01–3.08 Å
Te ×3 at 0.3333 0.6667 0.6667; neighbours 6 Bi at 3.14 Å
S ×18 at 0.8051 0.0415 0.3341; neighbours 6 Bi at 2.95–3.06 Å
S ×6 at 0.3333 0.6667 0.4390; neighbours 3 Bi at 2.74 Å
Volume 1064.7 Å³ per formula unit, formation energy -720 kJ/mol

---

### Li10GeP2O12
Space group P4_2mc (No. 105), 50 atoms in the conventional cell
Cell: a = 6.932 Å, c = 10.311 Å
Li ×8 at 0.7325 0.7534 0.3087; neighbours 4 O at 1.88–2.16 Å
Li ×2 at 0.5000 0.5000 0.9209; neighbours 6 O at 2.05–2.18 Å
Li ×2 at 0.0000 0.0000 0.5590; neighbours 6 O at 2.06–2.16 Å
Li ×8 at 0.7398 0.1922 0.0597; neighbours 4 O at 1.90–2.06 Å
Ge ×2 at 0.0000 0.0000 0.8089; neighbours 4 O at 1.75 Å
P ×2 at 0.5000 0.5000 0.6672; neighbours 4 O at 1.53 Å
P ×2 at 0.5000 0.0000 0.4879; neighbours 4 O at 1.54 Å
O ×4 at 0.5000 0.1865 0.4047; neighbours 1 P at 1.55 Å, 3 Li at 1.94–2.18 Å
O ×4 at 0.0000 0.6882 0.0669; neighbours 1 P at 1.54 Å, 3 Li at 1.99–2.16 Å
O ×4 at 0.5000 0.3205 0.0791; neighbours 1 P at 1.54 Å, 3 Li at 1.90–2.05 Å
O ×4 at 0.0000 0.7980 0.4120; neighbours 1 Ge at 1.76 Å, 5 Li at 2.06–2.16 Å
O ×4 at 0.5000 0.6775 0.7557; neighbours 1 P at 1.53 Å, 3 Li at 1.88–2.10 Å
O ×4 at 0.0000 0.2019 0.7064; neighbours 1 Ge at 1.75 Å, 5 Li at 2.06 Å
Volume 247.7 Å³ per formula unit, formation energy -5866 kJ/mol

---

### SnHPO5
Space group P-1 (No. 2), 16 atoms in the conventional cell
Cell: a = 5.244 Å, b = 5.274 Å, c = 7.441 Å, α = 106.57 °, β = 108.20 °, γ = 98.50 °
Sn ×1 at 0.5000 0.5000 0.5000; neighbours 6 O at 2.01–2.05 Å
Sn ×1 at 0.0000 0.0000 0.0000; neighbours 6 O at 2.01–2.05 Å
P ×2 at 0.0950 0.4281 0.7615; neighbours 4 O at 1.52–1.56 Å
H ×2 at 0.6352 0.0196 0.6916; neighbours 1 O at 0.98 Å
O ×2 at 0.3451 0.1353 0.2625; neighbours 1 H at 0.98 Å, 2 Sn at 2.05 Å
O ×2 at 0.7739 0.3267 0.6497; neighbours 1 P at 1.56 Å, 1 Sn at 2.03 Å
O ×2 at 0.7670 0.6551 0.3906; neighbours 1 P at 1.52 Å, 1 Sn at 2.01 Å
O ×2 at 0.1764 0.2907 0.9175; neighbours 1 P at 1.52 Å, 1 Sn at 2.01 Å
O ×2 at 0.1812 0.7389 0.8630; neighbours 1 P at 1.52 Å, 1 Sn at 2.01 Å
Volume 90.5 Å³ per formula unit, formation energy -1612 kJ/mol

---

### WN18
Space group P-3 (No. 147), 38 atoms in the conventional cell
Cell: a = 9.266 Å, c = 7.200 Å
W ×2 at 0.3333 0.6667 0.5089; neighbours 6 N at 1.96–2.01 Å
N ×6 at 0.4630 0.2345 0.3413; neighbours 1 N at 1.22 Å, 1 W at 1.96 Å
N ×6 at 0.6456 0.5290 0.8091; neighbours 2 N at 1.14–1.21 Å
N ×6 at 0.0893 0.6889 0.0539; neighbours 1 N at 1.14 Å
N ×6 at 0.7914 0.7995 0.3270; neighbours 1 N at 1.13 Å
N ×6 at 0.5435 0.1376 0.6628; neighbours 1 N at 1.21 Å, 1 W at 2.01 Å
N ×6 at 0.3282 0.1074 0.3376; neighbours 2 N at 1.13–1.22 Å
Volume 267.7 Å³ per formula unit, formation energy 1575 kJ/mol

---

### LiV3P6O20
Space group P1 (No. 1), 60 atoms in the conventional cell
Cell: a = 8.209 Å, b = 8.511 Å, c = 12.455 Å, α = 90.72 °, β = 91.48 °, γ = 108.56 °
Li ×1 at 0.0267 0.7734 0.9128; neighbours 4 O at 1.95–2.05 Å
Li ×1 at 0.2422 0.4564 0.4397; neighbours 4 O at 1.94–2.44 Å
V ×1 at 0.6327 0.6671 0.9887; neighbours 5 O at 1.86–2.21 Å
V ×1 at 0.7034 0.1869 0.7050; neighbours 6 O at 1.94–2.03 Å
V ×1 at 0.6668 0.2170 0.2024; neighbours 6 O at 1.93–2.02 Å
V ×1 at 0.2456 0.6557 0.8011; neighbours 6 O at 1.90–2.11 Å
V ×1 at 0.1659 0.7261 0.3026; neighbours 6 O at 1.92–2.15 Å
V ×1 at 0.1571 0.1062 0.4879; neighbours 5 O at 1.87–2.20 Å
P ×1 at 0.8475 0.5781 0.6959; neighbours 4 O at 1.48–1.58 Å
P ×1 at 0.6013 0.8641 0.2967; neighbours 4 O at 1.49–1.58 Å
P ×1 at 0.7594 0.6152 0.2191; neighbours 4 O at 1.50–1.60 Å
P ×1 at 0.6890 0.8083 0.7951; neighbours 4 O at 1.47–1.58 Å
P ×1 at 0.2586 0.6388 0.0661; neighbours 4 O at 1.50–1.61 Å
P ×1 at 0.1400 0.7353 0.5651; neighbours 4 O at 1.50–1.60 Å
P ×1 at 0.5937 0.2675 0.9428; neighbours 4 O at 1.49–1.62 Å
P ×1 at 0.7647 0.1245 0.4461; neighbours 4 O at 1.50–1.61 Å
P ×1 at 0.1002 0.3659 0.1985; neighbours 4 O at 1.47–1.58 Å
P ×1 at 0.3180 0.0696 0.7988; neighbours 4 O at 1.48–1.58 Å
P ×1 at 0.2702 0.1370 0.2896; neighbours 4 O at 1.47–1.60 Å
P ×1 at 0.1449 0.2882 0.7067; neighbours 4 O at 1.48–1.61 Å
O ×1 at 0.6757 0.9831 0.2102; neighbours 1 P at 1.49 Å, 1 V at 2.02 Å
O ×1 at 0.9782 0.6076 0.7864; neighbours 1 P at 1.50 Å, 1 Li at 2.05 Å, 1 V at 2.10 Å
O ×1 at 0.9202 0.6515 0.2882; neighbours 1 P at 1.50 Å, 1 V at 1.92 Å
O ×1 at 0.7060 0.9680 0.7458; neighbours 1 P at 1.47 Å, 1 V at 1.94 Å
O ×1 at 0.6983 0.9325 0.4075; neighbours 2 P at 1.58–1.61 Å
O ×1 at 0.9459 0.6253 0.5877; neighbours 2 P at 1.58–1.60 Å
O ×1 at 0.7934 0.6936 0.1096; neighbours 1 P at 1.52 Å, 1 V at 1.94 Å
O ×1 at 0.8047 0.8108 0.8959; neighbours 1 P at 1.55 Å, 1 Li at 1.95 Å, 1 V at 1.96 Å
O ×1 at 0.6386 0.6972 0.2824; neighbours 2 P at 1.55–1.60 Å
O ×1 at 0.7476 0.7086 0.7037; neighbours 2 P at 1.58 Å
O ×1 at 0.4141 0.8196 0.3160; neighbours 1 P at 1.49 Å, 1 V at 1.94 Å
O ×1 at 0.2384 0.8918 0.8304; neighbours 1 P at 1.51 Å, 1 Li at 2.02 Å, 1 V at 2.06 Å
O ×1 at 0.9165 0.3202 0.1682; neighbours 1 P at 1.47 Å, 1 V at 2.02 Å
O ×1 at 0.7111 0.4163 0.6794; neighbours 1 P at 1.48 Å, 1 V at 1.96 Å
O ×1 at 0.9592 0.2682 0.6970; neighbours 1 P at 1.48 Å, 1 V at 2.00 Å
O ×1 at 0.6474 0.4371 0.2124; neighbours 1 P at 1.50 Å, 1 V at 1.93 Å
O ×1 at 0.5113 0.7120 0.8363; neighbours 1 P at 1.53 Å, 2 V at 2.11–2.21 Å
O ×1 at 0.1584 0.9722 0.3361; neighbours 1 P at 1.54 Å, 2 V at 2.15–2.20 Å
O ×1 at 0.9594 0.1625 0.4562; neighbours 1 P at 1.53 Å, 1 V at 1.87 Å
O ×1 at 0.6006 0.4483 0.9483; neighbours 1 P at 1.52 Å, 1 V at 1.86 Å
O ×1 at 0.4536 0.6989 0.0691; neighbours 1 P at 1.52 Å, 1 V at 1.89 Å
O ×1 at 0.1404 0.9132 0.5665; neighbours 1 P at 1.51 Å, 1 V at 1.89 Å
O ×1 at 0.7173 0.2252 0.3604; neighbours 1 P at 1.50 Å, 1 V at 2.00 Å
O ×1 at 0.7109 0.2394 0.8597; neighbours 1 P at 1.50 Å, 1 V at 1.97 Å
O ×1 at 0.1839 0.7311 0.1442; neighbours 1 P at 1.50 Å, 1 V at 1.98 Å
O ×1 at 0.2608 0.7054 0.6495; neighbours 1 P at 1.50 Å, 1 V at 1.94 Å
O ×1 at 0.1730 0.6704 0.4575; neighbours 1 P at 1.51 Å, 1 V at 2.00 Å, 1 Li at 2.08 Å
O ×1 at 0.6823 0.1305 0.5512; neighbours 1 P at 1.50 Å, 1 V at 1.96 Å
O ×1 at 0.1822 0.6379 0.9543; neighbours 1 P at 1.51 Å, 1 V at 1.99 Å, 1 Li at 2.04 Å
O ×1 at 0.6141 0.1958 0.0488; neighbours 1 P at 1.49 Å, 1 V at 1.94 Å
O ×1 at 0.4426 0.1051 0.7114; neighbours 1 P at 1.48 Å, 1 V at 2.03 Å
O ×1 at 0.1683 0.4821 0.2934; neighbours 1 P at 1.51 Å, 1 Li at 1.94 Å, 1 V at 2.08 Å
O ×1 at 0.2498 0.4362 0.7752; neighbours 1 P at 1.52 Å, 1 V at 1.90 Å
O ×1 at 0.4133 0.1266 0.2250; neighbours 1 P at 1.47 Å, 1 V at 2.00 Å
O ×1 at 0.3968 0.1725 0.9042; neighbours 2 P at 1.57–1.62 Å
O ×1 at 0.2090 0.4475 0.0986; neighbours 2 P at 1.58–1.61 Å
O ×1 at 0.3119 0.2524 0.3910; neighbours 1 P at 1.55 Å, 1 V at 1.93 Å, 1 Li at 2.08 Å
O ×1 at 0.2263 0.2864 0.5979; neighbours 1 P at 1.53 Å, 1 V at 1.98 Å, 1 Li at 2.44 Å
O ×1 at 0.1587 0.1284 0.7697; neighbours 2 P at 1.58–1.61 Å
O ×1 at 0.1464 0.2019 0.2139; neighbours 2 P at 1.57–1.60 Å
Volume 412.3 Å³ per formula unit, formation energy -7282 kJ/mol

* * *

## Ce15B8N25 polymorphs (±7 kcal/mol)

1) P-1, 652.9 Å³ per formula unit, energy above the lowest 374.6 kcal/mol; a = 10.989 Å, b = 11.063 Å, c = 11.279 Å, α = 77.0 °, β = 80.8 °, γ = 80.1 °
   Ce: 7 to 9 N at 2.19–3.38 Å, 0 to 3 B at 2.65–2.72 Å
   B: 1 to 3 N at 1.30–1.56 Å, 0 to 2 Ce at 2.65–2.72 Å
   N: 0 to 1 B at 1.30–1.56 Å, 3 to 6 Ce at 2.19–3.38 Å, 0 to 1 N at 1.36–1.53 Å
2) R-3c, 603.1 Å³ per formula unit, energy above the lowest 0.0 kcal/mol; a = 14.163 Å, c = 20.831 Å
   B: 3 N at 1.44–1.49 Å, 0 to 1 Ce at 2.73 Å
   N: 5 to 6 Ce at 2.26–3.03 Å, 0 to 1 B at 1.44–1.49 Å
   Ce: 8 to 9 N at 2.26–3.03 Å, 0 to 2 B at 2.73 Å

* * *

## Mg14CeBO16 polymorphs (±20 kJ/mol)

a) Cm, 322.8 Å³ per formula unit, energy above the lowest 59.0 kJ/mol; a = 12.377 Å, b = 12.374 Å, c = 4.215 Å, β = 90.1 °
   Ce: 6 O at 2.16–2.35 Å
   Mg: 5 to 6 O at 1.95–2.37 Å
   B: 1 O at 1.33 Å
   O: 2 to 6 Mg at 1.95–2.37 Å, 0 to 2 Ce at 2.16–2.35 Å, 0 to 1 B at 1.33 Å

b) P1, 340.4 Å³ per formula unit, energy above the lowest 0.0 kJ/mol; a = 4.123 Å, b = 8.342 Å, c = 9.913 Å, α = 86.9 °, β = 89.5 °, γ = 89.5 °
   Ce: 6 O at 2.13–2.92 Å
   Mg: 3 to 6 O at 1.98–2.49 Å
   B: 2 O at 1.38–1.43 Å
   O: 2 to 6 Mg at 1.98–2.49 Å, 0 to 2 Ce at 2.13–2.92 Å, 0 to 1 B at 1.38–1.43 Å